Relaxed crystal structures (computed, ±0.03 eV per atom)

YBi3F15
Space group P2_1 (No. 4), 38 atoms in the conventional cell
Cell: a = 6.177 Å, b = 11.116 Å, c = 8.692 Å, β = 100.54 °
Y ×2 at 0.8602 0.7859 0.7150
Bi ×2 at 0.9772 0.5312 0.9998
Bi ×2 at 0.6134 0.5597 0.3440
Bi ×2 at 0.4281 0.4492 0.6937
F ×2 at 0.1047 0.6920 0.9128
F ×2 at 0.5317 0.7598 0.2872
F ×2 at 0.2406 0.7063 0.7188
F ×2 at 0.1450 0.3718 0.0419
F ×2 at 0.9235 0.4472 0.2296
F ×2 at 0.6795 0.4328 0.5609
F ×2 at 0.8166 0.6467 0.1110
F ×2 at 0.3940 0.5969 0.4986
F ×2 at 0.0667 0.4846 0.7976
F ×2 at 0.7477 0.0777 0.8490
F ×2 at 0.2732 0.1196 0.1857
F ×2 at 0.1595 0.1526 0.4758
F ×2 at 0.2847 0.9222 0.0548
F ×2 at 0.8229 0.8900 0.4898
F ×2 at 0.5528 0.8738 0.6995
Volume 293.4 Å³ per formula unit, formation energy -45.40 eV per formula unit

---

LiTaGeO5
Space group P2_1/c (No. 14), 32 atoms in the conventional cell
Cell: a = 7.568 Å, b = 8.027 Å, c = 7.533 Å, β = 119.68 °
Li ×4 at 0.2491 0.5593 0.5491
Ta ×4 at 0.7494 0.7392 0.7365
Ge ×4 at 0.2503 0.8875 0.4924
O ×4 at 0.2546 0.4885 0.8058
O ×4 at 0.7516 0.9872 0.3203
O ×4 at 0.9489 0.2551 0.5997
O ×4 at 0.7515 0.6795 0.4980
O ×4 at 0.4484 0.7557 0.1018
Volume 99.4 Å³ per formula unit, formation energy -20.68 eV per formula unit